# ZnEF6 (R-3), E = Ti, Mn, Co and Ni (calculated, ±0.7 kcal/mol per atom)

ZnTiF6: a 5.131 Å; c 13.469 Å; volume per formula unit 102.4 Å³; formation energy -593 kcal/mol. ZnMnF6: a 4.902 Å; c 13.253 Å; volume per formula unit 91.9 Å³; formation energy -462 kcal/mol. ZnCoF6: a 4.842 Å; c 13.052 Å; volume per formula unit 88.3 Å³; formation energy -364 kcal/mol. ZnNiF6: a 4.798 Å; c 13.087 Å; volume per formula unit 87.0 Å³; formation energy -346 kcal/mol.

* * *

# ZnCu2R2O8 (P2_1/c), R = V, Mn, Co and Ni (±0.03 eV/atom)

compound: ZnCu2V2O8, ZnCu2Mn2O8, ZnCu2Co2O8, ZnCu2Ni2O8
a (Å): 6.456, 6.359, 6.302, 6.331
b (Å): 8.277, 8.201, 8.224, 8.150
c (Å): 11.525, 11.494, 11.573, 11.486
β (°): 90.3, 90.1, 91.3, 92.5
R–O distance (Å): 1.65, 1.66, 1.65, 1.69
energy of formation (eV/atom): -1.815, -1.211, -0.717, -0.528